Crystal structures (computed, machine-learned potential, ±5 kJ/mol per atom)

### CeAlO3
Space group Imma (No. 74), 20 atoms in the conventional cell
Cell: a = 5.303 Å, b = 7.483 Å, c = 5.333 Å
Ce ×4 at 0.5000 0.2500 0.5015
Al ×4 at 0.5000 0.0000 0.0000
O ×4 at 0.0000 0.7500 0.5471
O ×8 at 0.2500 0.0243 0.7500
Volume 52.9 Å³ per formula unit, formation energy -1801 kJ/mol

### Ce3Os4Al12
Space group P6_3/mmc (No. 194), 38 atoms in the conventional cell
Cell: a = 8.857 Å, c = 9.553 Å
Ce ×6 at 0.3841 0.1921 0.7500
Al ×4 at 0.6667 0.3333 0.5145
Al ×12 at 0.3267 0.1633 0.0749
Al ×6 at 0.1250 0.5625 0.7500
Al ×2 at 0.0000 0.0000 0.7500
Os ×6 at 0.0000 0.5000 0.5000
Os ×2 at 0.0000 0.0000 0.5000
Volume 324.5 Å³ per formula unit, formation energy -1138 kJ/mol
Same arrangement of atoms: Tm3Os4Al12, Nd3Os4Al12, Ho3Os4Al12, Y3Os4Al12

### CePd2Al3
Space group P6/mmm (No. 191), 6 atoms in the conventional cell
Cell: a = 5.414 Å, c = 4.194 Å
Ce ×1 at 0.0000 0.0000 0.0000
Al ×3 at 0.5000 0.0000 0.5000
Pd ×2 at 0.6667 0.3333 0.0000
Volume 106.5 Å³ per formula unit, formation energy -519 kJ/mol
Same arrangement of atoms: CePd2Zn3, CePd2Ga3, YCo3Ni2, LaPd2Ga3